# Crystal structure (calculated, machine-learned potential, ±3 kJ/mol per atom)

PbO
Space group Pca2_1 (No. 29), 8 atoms in the conventional cell
Cell: a = 5.411 Å, b = 5.832 Å, c = 4.820 Å
Pb ×4 at 0.9892 0.7687 0.7871; neighbours 4 O at 2.21–2.73 Å
O ×4 at 0.5919 0.8665 0.8324; neighbours 4 Pb at 2.21–2.73 Å
Volume 38.0 Å³ per formula unit, formation energy -217 kJ/mol